Relaxed crystal structures (computed, machine-learned potential, ±6 kJ/mol per atom)

### CoTe
Space group P6_3/mmc (No. 194), 4 atoms in the conventional cell
Cell: a = 3.899 Å, c = 5.350 Å
Co ×2 at 0.0000 0.0000 0.5000; neighbours 6 Te at 2.62 Å, 2 Co at 2.67 Å
Te ×2 at 0.6667 0.3333 0.7500; neighbours 6 Co at 2.62 Å
Volume 35.2 Å³ per formula unit, formation energy -31 kJ/mol

### Co3Te
Space group I4/mmm (No. 139), 8 atoms in the conventional cell
Cell: a = 3.744 Å, c = 7.276 Å
Co ×4 at 0.5000 0.0000 0.7500; neighbours 4 Te at 2.61 Å, 8 Co at 2.61–2.65 Å
Co ×2 at 0.0000 0.0000 0.5000; neighbours 8 Co at 2.61 Å, 4 Te at 2.65 Å
Te ×2 at 0.0000 0.0000 0.0000; neighbours 12 Co at 2.61–2.65 Å
Volume 51.0 Å³ per formula unit, formation energy 66 kJ/mol

### CoTe2
Space group Pnnm (No. 58), 6 atoms in the conventional cell
Cell: a = 5.296 Å, b = 6.280 Å, c = 3.879 Å
Co ×2 at 0.0000 0.0000 0.0000; neighbours 6 Te at 2.57 Å
Te ×4 at 0.2234 0.3626 0.0000; neighbours 3 Co at 2.57 Å, 1 Te at 2.93 Å
Volume 64.5 Å³ per formula unit, formation energy -77 kJ/mol

### Zr6CoTe2
Space group P-62m (No. 189), 9 atoms in the conventional cell
Cell: a = 7.712 Å, c = 3.622 Å
Zr ×3 at 0.0000 0.7592 0.0000; neighbours 2 Co at 2.59 Å, 2 Te at 2.99 Å, 10 Zr at 3.22–3.62 Å
Zr ×3 at 0.0000 0.4057 0.5000; neighbours 4 Te at 2.96 Å, 1 Co at 3.13 Å, 12 Zr at 3.27–4.06 Å
Co ×1 at 0.0000 0.0000 0.5000; neighbours 9 Zr at 2.59–3.13 Å
Te ×2 at 0.6667 0.3333 0.0000; neighbours 9 Zr at 2.96–2.99 Å
Volume 186.5 Å³ per formula unit, formation energy -593 kJ/mol

### Th7Co3
Space group P6_3mc (No. 186), 20 atoms in the conventional cell
Cell: a = 9.773 Å, c = 6.181 Å
Th ×2 at 0.3333 0.6667 0.0473; neighbours 3 Co at 2.91 Å, 12 Th at 3.56–3.73 Å
Th ×6 at 0.1261 0.8739 0.2441; neighbours 4 Co at 2.81–3.59 Å, 11 Th at 3.59–3.76 Å
Th ×6 at 0.5435 0.4565 0.0485; neighbours 4 Co at 2.79–3.51 Å, 11 Th at 3.42–3.73 Å
Co ×6 at 0.8134 0.1866 0.3016; neighbours 9 Th at 2.79–3.59 Å
Volume 255.6 Å³ per formula unit, formation energy -191 kJ/mol

### ThCo3
Space group R-3m (No. 166), 36 atoms in the conventional cell
Cell: a = 5.008 Å, c = 25.051 Å
Th ×6 at 0.6667 0.3333 0.1954; neighbours 12 Co at 2.89–3.24 Å, 10 Th at 3.23–5.01 Å
Th ×3 at 0.0000 0.0000 0.0000; neighbours 18 Co at 2.89–3.21 Å, 8 Th at 3.46–5.01 Å
Co ×18 at 0.6647 0.8323 0.2533; neighbours 7 Co at 2.47–2.60 Å, 5 Th at 2.89–3.24 Å
Co ×6 at 0.6667 0.3333 0.0005; neighbours 9 Co at 2.47–2.89 Å, 3 Th at 2.89 Å
Co ×3 at 0.3333 0.6667 0.1667; neighbours 6 Co at 2.60 Å, 6 Th at 2.98 Å
Volume 60.5 Å³ per formula unit, formation energy -66 kJ/mol

### ThCo5
Space group P6/mmm (No. 191), 6 atoms in the conventional cell
Cell: a = 4.962 Å, c = 3.997 Å
Th ×1 at 0.0000 0.0000 0.0000; neighbours 18 Co at 2.86–3.19 Å, 8 Th at 4.00–4.96 Å
Co ×2 at 0.3333 0.6667 0.0000; neighbours 9 Co at 2.46–2.86 Å, 3 Th at 2.86 Å
Co ×3 at 0.5000 0.0000 0.5000; neighbours 8 Co at 2.46–2.48 Å, 4 Th at 3.19 Å
Volume 85.2 Å³ per formula unit, formation energy -75 kJ/mol

### ThCo2
Space group I4/mmm (No. 139), 6 atoms in the conventional cell
Cell: a = 3.520 Å, c = 9.070 Å
Th ×2 at 0.0000 0.0000 0.0000; neighbours 8 Co at 2.87 Å, 8 Th at 3.52–4.98 Å
Co ×4 at 0.0000 0.5000 0.2500; neighbours 4 Co at 2.49 Å, 4 Th at 2.87 Å
Volume 56.2 Å³ per formula unit, formation energy 70 kJ/mol


Relaxed crystal structures (±0.07 eV per atom)

ThCo
Space group Cmcm (No. 63), 8 atoms in the conventional cell
Cell: a = 3.701 Å, b = 11.078 Å, c = 4.066 Å
Th ×4 at 0.5000 0.6347 0.7500
Co ×4 at 0.5000 0.9116 0.7500
Volume 41.7 Å³ per formula unit, formation energy -0.56 eV per formula unit

---

YThCo10
Space group Pmmm (No. 47), 12 atoms in the conventional cell
Cell: a = 3.964 Å, b = 4.945 Å, c = 8.582 Å
Y ×1 at 0.0000 0.0000 0.0000
Th ×1 at 0.0000 0.5000 0.5000
Co ×2 at 0.0000 0.5000 0.8328
Co ×2 at 0.0000 0.0000 0.3321
Co ×1 at 0.5000 0.5000 0.0000
Co ×1 at 0.5000 0.0000 0.5000
Co ×4 at 0.5000 0.7541 0.7546
Volume 168.2 Å³ per formula unit, formation energy -1.45 eV per formula unit